Crystal structures (computed, ±5 kJ/mol per atom)

Li5Cu4B4O12
Space group P1 (No. 1), 25 atoms in the conventional cell
Cell: a = 5.048 Å, b = 5.099 Å, c = 10.105 Å, α = 91.21 °, β = 91.23 °, γ = 118.50 °
Li ×1 at 0.6500 0.6414 0.6701
Li ×1 at 0.6915 0.6812 0.0547
Li ×1 at 0.3154 0.3019 0.9031
Li ×1 at 0.3141 0.3428 0.4361
Li ×1 at 0.5855 0.4526 0.2469
Cu ×1 at 0.0338 0.7338 0.4074
Cu ×1 at 0.6579 0.0237 0.8715
Cu ×1 at 0.3247 0.9347 0.1247
Cu ×1 at 0.9615 0.3131 0.6307
B ×1 at 0.0046 0.3407 0.1093
B ×1 at 0.6482 0.0070 0.3777
B ×1 at 0.3150 0.9903 0.6392
B ×1 at 0.9925 0.6340 0.8708
O ×1 at 0.8921 0.2541 0.4373
O ×1 at 0.7488 0.0731 0.0688
O ×1 at 0.9514 0.5722 0.1481
O ×1 at 0.4214 0.0555 0.3148
O ×1 at 0.7150 0.6162 0.8710
O ×1 at 0.6196 0.7283 0.3758
O ×1 at 0.3443 0.2659 0.6188
O ×1 at 0.2881 0.3721 0.1014
O ×1 at 0.5684 0.9654 0.6816
O ×1 at 0.0260 0.3886 0.8297
O ×1 at 0.2428 0.8882 0.9234
O ×1 at 0.0442 0.7380 0.6199
Volume 228.4 Å³ per formula unit, formation energy -4835 kJ/mol

---

MgMn6O8F4
Space group P1 (No. 1), 19 atoms in the conventional cell
Cell: a = 5.643 Å, b = 5.810 Å, c = 7.633 Å, α = 106.37 °, β = 98.55 °, γ = 113.60 °
Mg ×1 at 0.6562 0.9961 0.1606
Mn ×1 at 0.6735 0.5093 0.1762
Mn ×1 at 0.3068 0.0240 0.3587
Mn ×1 at 0.6589 0.0069 0.6655
Mn ×1 at 0.3519 0.4519 0.8023
Mn ×1 at 0.9996 0.5214 0.5218
Mn ×1 at 0.0433 0.9727 0.9811
O ×1 at 0.0254 0.7036 0.3488
O ×1 at 0.3671 0.6924 0.6693
O ×1 at 0.2561 0.8581 0.0892
O ×1 at 0.4428 0.1683 0.6242
O ×1 at 0.9751 0.3080 0.6747
O ×1 at 0.6354 0.3094 0.3416
O ×1 at 0.3276 0.2873 0.9900
O ×1 at 0.7104 0.6957 0.9997
F ×1 at 0.8806 0.8218 0.6931
F ×1 at 0.5872 0.8199 0.3500
F ×1 at 0.0514 0.1878 0.2949
F ×1 at 0.7888 0.1557 0.9751
Volume 210.1 Å³ per formula unit, formation energy -4278 kJ/mol

---

MnCoP
Space group Pnma (No. 62), 12 atoms in the conventional cell
Cell: a = 5.943 Å, b = 3.463 Å, c = 6.681 Å
Mn ×4 at 0.5272 0.2500 0.8325
Co ×4 at 0.8584 0.7500 0.9342
P ×4 at 0.2321 0.7500 0.8742
Volume 34.4 Å³ per formula unit, formation energy -193 kJ/mol

---

KSmW2O8
Space group C2/m (No. 12), 48 atoms in the conventional cell
Cell: a = 10.071 Å, b = 10.659 Å, c = 7.426 Å, β = 125.88 °
K ×4 at 0.6871 0.0000 0.0250
Sm ×4 at 0.5000 0.1940 0.5000
W ×4 at 0.2010 0.0000 0.4454
W ×4 at 0.5000 0.3347 0.0000
O ×8 at 0.2215 0.1266 0.2380
O ×8 at 0.4544 0.2343 0.1470
O ×8 at 0.8323 0.8712 0.4339
O ×4 at 0.9831 0.0000 0.1577
O ×4 at 0.5736 0.0000 0.3931
Volume 161.5 Å³ per formula unit, formation energy -3142 kJ/mol

---

Na8Li9Fe4O16
Space group P1 (No. 1), 37 atoms in the conventional cell
Cell: a = 6.527 Å, b = 7.906 Å, c = 8.083 Å, α = 89.47 °, β = 88.73 °, γ = 89.66 °
Na ×1 at 0.7478 0.5021 0.9917
Na ×1 at 0.2493 0.5028 0.0349
Na ×1 at 0.9705 0.7544 0.2427
Na ×1 at 0.5083 0.2302 0.2405
Na ×1 at 0.2308 0.9931 0.5114
Na ×1 at 0.7593 0.9978 0.4800
Na ×1 at 0.5442 0.7391 0.7305
Na ×1 at 0.9689 0.2781 0.7538
Li ×1 at 0.5213 0.8059 0.0759
Li ×1 at 0.2448 0.9915 0.1559
Li ×1 at 0.7473 0.4809 0.3583
Li ×1 at 0.0293 0.2869 0.4136
Li ×1 at 0.9701 0.6519 0.5663
Li ×1 at 0.2598 0.5123 0.6520
Li ×1 at 0.7456 0.0198 0.8647
Li ×1 at 0.2649 0.0305 0.8506
Li ×1 at 0.4963 0.2432 0.9196
Fe ×1 at 0.9848 0.2193 0.1256
Fe ×1 at 0.4787 0.7134 0.3709
Fe ×1 at 0.5077 0.2759 0.6255
Fe ×1 at 0.0166 0.7826 0.8651
O ×1 at 0.7539 0.2115 0.9969
O ×1 at 0.2467 0.1974 0.0187
O ×1 at 0.5081 0.5462 0.2259
O ×1 at 0.9752 0.4349 0.2209
O ×1 at 0.4722 0.9265 0.2889
O ×1 at 0.0173 0.0574 0.2929
O ×1 at 0.2465 0.6964 0.4895
O ×1 at 0.7295 0.7049 0.4640
O ×1 at 0.7429 0.2912 0.5133
O ×1 at 0.2521 0.2889 0.5578
O ×1 at 0.0082 0.9717 0.7456
O ×1 at 0.5135 0.0607 0.7140
O ×1 at 0.0278 0.5702 0.7913
O ×1 at 0.5000 0.4464 0.7701
O ×1 at 0.7636 0.7903 0.9533
O ×1 at 0.2533 0.8092 0.9752
Volume 416.9 Å³ per formula unit, formation energy -6351 kJ/mol

---

Na3CuO3
Space group Cmce (No. 64), 168 atoms in the conventional cell
Cell: a = 10.896 Å, b = 11.907 Å, c = 16.276 Å
Na ×8 at 0.0000 0.9759 0.2799
Na ×8 at 0.7500 0.0829 0.2500
Na ×8 at 0.0000 0.1708 0.2208
Na ×16 at 0.8003 0.1764 0.0710
Na ×16 at 0.7059 0.0269 0.9129
Na ×16 at 0.8392 0.1776 0.8135
Cu ×8 at 0.0000 0.6519 0.0778
Cu ×8 at 0.0000 0.6722 0.9089
Cu ×8 at 0.0000 0.0010 0.0840
O ×16 at 0.1196 0.6378 0.1540
O ×16 at 0.1135 0.6625 0.9932
O ×16 at 0.1232 0.6794 0.8319
O ×8 at 0.8842 0.0000 0.0000
O ×16 at 0.8809 0.0089 0.1613
Volume 88.0 Å³ per formula unit, formation energy -897 kJ/mol

---

Pb4Ti2Sb2O13
Space group Cm (No. 8), 42 atoms in the conventional cell
Cell: a = 12.691 Å, b = 7.340 Å, c = 7.356 Å, β = 125.44 °
Ti ×2 at 0.1197 0.5000 0.8851
Ti ×2 at 0.6331 0.0000 0.3947
Sb ×4 at 0.3751 0.7497 0.3726
Pb ×2 at 0.1322 0.0000 0.3858
Pb ×2 at 0.1218 0.0000 0.8659
Pb ×4 at 0.3721 0.2470 0.8840
O ×4 at 0.2478 0.6940 0.4345
O ×2 at 0.4462 0.5000 0.4456
O ×4 at 0.2509 0.3080 0.0547
O ×2 at 0.0602 0.5000 0.0550
O ×2 at 0.0008 0.0000 0.0051
O ×4 at 0.0006 0.6977 0.6916
O ×2 at 0.6951 0.0000 0.6889
O ×4 at 0.4987 0.8039 0.2994
O ×2 at 0.3006 0.0000 0.2998
Volume 279.2 Å³ per formula unit, formation energy -4056 kJ/mol

---

NaBi3
Space group P6_3/mmc (No. 194), 8 atoms in the conventional cell
Cell: a = 6.835 Å, c = 5.841 Å
Na ×2 at 0.6667 0.3333 0.2500
Bi ×6 at 0.1723 0.8277 0.2500
Volume 118.2 Å³ per formula unit, formation energy -48 kJ/mol
Same arrangement of atoms: Rh3Sn, Sr3Ca, VPd3, FeAl3